Mixtures of solids and their lowest-energy products at 0 K (computed, machine-learned potential)

4 As2O3 + 24 Cs = 5 Cs3As + 3 Cs3AsO4
Formation energies (eV): As2O3 −6.896; Cs 0.000; Cs3As −1.582; Cs3AsO4 −15.849.
ΔE = 5×(−1.582) + 3×(−15.849) − 4×(−6.896) − 24×(0.000) ≈ −27.87 ± 0.8 eV

Pm2O3 + Na2O: no products of lower energy found

TaBr5 + Hg2Br2: no products of lower energy found

MoS2 + CaS: no products of lower energy found

3 WO2 + 4 Eu = 3 W + 2 Eu2O3
Formation energies (eV): WO2 −6.15; Eu 0.00; W 0.00; Eu2O3 −17.28.
ΔE = 3×(0.00) + 2×(−17.28) − 3×(−6.15) − 4×(0.00) = −16.11 ± 0.3 eV

ZrBr4 + 2 Eu = Zr + 2 EuBr2
Formation energies (eV): ZrBr4 −7.22; Eu 0.00; Zr 0.00; EuBr2 −7.25.
ΔE = 1×(0.00) + 2×(−7.25) − 1×(−7.22) − 2×(0.00) = −7.28 ± 0.14 eV

YbF3 + Pb: no products of lower energy found

5 P2S3 + 3 Bi2S3 = 4 P + 6 BiPS4
Formation energies (eV): P2S3 −1.053; Bi2S3 −1.491; P 0.000; BiPS4 −1.858.
ΔE = 4×(0.000) + 6×(−1.858) − 5×(−1.053) − 3×(−1.491) ≈ −1.41 ± 1.4 eV

3 ReO2 + 4 Nd = 3 Re + 2 Nd2O3
Formation energies (eV): ReO2 −4.627; Nd 0.000; Re 0.000; Nd2O3 −18.724.
ΔE = 3×(0.000) + 2×(−18.724) − 3×(−4.627) − 4×(0.000) ≈ −23.57 ± 0.3 eV

ZnI2 + Be: no products of lower energy found

* * *

Sb2Se3 + Al2Se3: no products of lower energy found

2 AgBr + Ca = 2 Ag + CaBr2
Formation energies (kJ/mol): AgBr −94; Ca 0; Ag 0; CaBr2 −672.
ΔE = 2×(0) + 1×(−672) − 2×(−94) − 1×(0) = −484 ± 10 kJ/mol